# Relaxed crystal structures (computed, ±1.2 kcal/mol per atom)

Mg3Dy
Space group Fm-3m (No. 225), 16 atoms in the conventional cell
Cell: a = 7.269 Å
Dy ×4 at 0.5000 0.5000 0.0000; neighbours 14 Mg at 3.15–3.63 Å
Mg ×8 at 0.2500 0.2500 0.7500; neighbours 4 Mg at 3.15 Å, 4 Dy at 3.15 Å
Mg ×4 at 0.0000 0.5000 0.0000; neighbours 8 Mg at 3.15 Å, 6 Dy at 3.63 Å
Volume 96.0 Å³ per formula unit, formation energy -8 kcal/mol

MgDy2
Space group Cmcm (No. 63), 12 atoms in the conventional cell
Cell: a = 3.651 Å, b = 16.916 Å, c = 5.436 Å
Dy ×4 at 0.5000 0.9081 0.7500; neighbours 6 Mg at 3.26–3.30 Å, 8 Dy at 3.55–4.13 Å
Dy ×4 at 0.5000 0.2280 0.7500; neighbours 2 Mg at 3.26 Å, 10 Dy at 3.36–3.65 Å
Mg ×4 at 0.0000 0.0681 0.7500; neighbours 8 Dy at 3.26–3.30 Å
Volume 83.9 Å³ per formula unit, formation energy -5 kcal/mol

Mg5Dy
Space group C2/m (No. 12), 12 atoms in the conventional cell
Cell: a = 11.874 Å, b = 3.684 Å, c = 6.996 Å, β = 107.75 °
Dy ×2 at 0.5000 0.0000 0.5000; neighbours 12 Mg at 3.22–3.67 Å, 2 Dy at 3.68 Å
Mg ×4 at 0.8247 0.0000 0.6717; neighbours 7 Mg at 3.08–3.37 Å, 3 Dy at 3.27–3.67 Å
Mg ×4 at 0.6717 0.5000 0.8442; neighbours 7 Mg at 3.02–3.37 Å, 2 Dy at 3.22 Å
Mg ×2 at 0.5000 0.0000 0.0000; neighbours 8 Mg at 3.18 Å, 2 Dy at 3.50 Å
Volume 145.7 Å³ per formula unit, formation energy -2 kcal/mol

Mg2Dy
Space group P6/mmm (No. 191), 3 atoms in the conventional cell
Cell: a = 5.177 Å, c = 3.318 Å
Dy ×1 at 0.0000 0.0000 0.0000; neighbours 2 Dy at 3.32 Å, 12 Mg at 3.42 Å
Mg ×2 at 0.6667 0.3333 0.5000; neighbours 5 Mg at 2.99–3.32 Å, 6 Dy at 3.42 Å
Volume 77.0 Å³ per formula unit, formation energy -6 kcal/mol

MgDy5
Space group R32 (No. 155), 18 atoms in the conventional cell
Cell: a = 6.031 Å, c = 16.745 Å
Dy ×9 at 0.3394 0.3394 0.5000; neighbours 2 Mg at 3.43 Å, 10 Dy at 3.44–3.55 Å
Dy ×6 at 0.0000 0.0000 0.3340; neighbours 9 Dy at 3.44–3.48 Å, 3 Mg at 3.48 Å
Mg ×3 at 0.6667 0.3333 0.3333; neighbours 12 Dy at 3.43–3.48 Å
Volume 175.8 Å³ per formula unit, formation energy 1 kcal/mol

MgDy
Space group Pm-3m (No. 221), 2 atoms in the conventional cell
Cell: a = 3.761 Å
Dy ×1 at 0.5000 0.5000 0.5000; neighbours 8 Mg at 3.26 Å, 6 Dy at 3.76 Å
Mg ×1 at 0.0000 0.0000 0.0000; neighbours 8 Dy at 3.26 Å
Volume 53.2 Å³ per formula unit, formation energy -5 kcal/mol